Polymorphs of AlWO3 (computed, from a machine-learned potential, ±3 kJ/mol)

A) Pnma, 58.0 Å³ per formula unit, energy above the lowest 107.4 kJ/mol; a = 5.760 Å, b = 8.305 Å, c = 4.852 Å
   Al: 4 O at 1.72–1.87 Å
   W: 6 O at 2.07–2.26 Å
   O: 1 to 2 Al at 1.72–1.87 Å, 2 W at 2.07–2.26 Å
B) P6_3/mmc, 54.4 Å³ per formula unit, energy above the lowest 189.5 kJ/mol; a = 3.220 Å, c = 12.116 Å
   Al: 6 O at 2.06 Å
   W: 5 O at 1.86–2.15 Å
   O: 0 to 3 Al at 2.06 Å, 1 to 3 W at 1.86–2.15 Å
C) Cc, 48.9 Å³ per formula unit, energy above the lowest 0.0 kJ/mol; a = 9.368 Å, b = 5.481 Å, c = 11.422 Å, β = 90.2 °
   Al: 6 O at 1.84–2.16 Å
   W: 5 to 6 O at 1.89–2.34 Å, 2 W at 2.44–2.84 Å
   O: 1 to 3 W at 1.89–2.34 Å, 0 to 3 Al at 1.84–2.16 Å
D) Pm-3m, 60.3 Å³ per formula unit, energy above the lowest 370.5 kJ/mol; a = 3.922 Å
   W: 6 O at 1.96 Å
   O: 2 W at 1.96 Å